Crystal structures (computed, ±0.05 eV/atom)

NdLuS3
Space group Cmcm (No. 63), 20 atoms in the conventional cell
Cell: a = 3.836 Å, b = 12.456 Å, c = 9.382 Å
Nd ×4 at 0.0000 0.2527 0.7500; neighbours 8 S at 2.76–3.21 Å
Lu ×4 at 0.5000 0.5000 0.0000; neighbours 6 S at 2.59–2.68 Å
S ×8 at 0.0000 0.3570 0.0632; neighbours 2 Lu at 2.68 Å, 3 Nd at 2.94–3.21 Å
S ×4 at 0.5000 0.4122 0.7500; neighbours 2 Lu at 2.59 Å, 2 Nd at 2.76 Å
Volume 112.1 Å³ per formula unit, formation energy -2.401 eV/atom

---

Nd4Lu11S22
Space group C2/m (No. 12), 74 atoms in the conventional cell
Cell: a = 38.383 Å, b = 3.868 Å, c = 11.138 Å, β = 91.52 °
Nd ×4 at 0.3953 0.5000 0.9878; neighbours 8 S at 2.86–2.99 Å
Nd ×4 at 0.1323 0.5000 0.6503; neighbours 8 S at 2.86–3.29 Å
Lu ×4 at 0.2022 0.0000 0.9409; neighbours 7 S at 2.64–2.82 Å
Lu ×4 at 0.0383 0.5000 0.7303; neighbours 6 S at 2.59–2.71 Å
Lu ×4 at 0.3420 0.0000 0.6993; neighbours 6 S at 2.59–2.73 Å
Lu ×4 at 0.2357 0.5000 0.6475; neighbours 6 S at 2.60–2.71 Å
Lu ×4 at 0.4299 0.5000 0.6399; neighbours 6 S at 2.60–2.70 Å
Lu ×2 at 0.0000 0.0000 0.0000; neighbours 6 S at 2.67–2.69 Å
S ×4 at 0.4124 0.5000 0.2453; neighbours 2 Lu at 2.71 Å, 3 Nd at 2.86–2.93 Å
S ×4 at 0.3114 0.5000 0.3093; neighbours 3 Lu at 2.70–2.82 Å, 2 Nd at 2.92 Å
S ×4 at 0.2201 0.5000 0.4087; neighbours 4 Lu at 2.64–2.71 Å
S ×4 at 0.0563 0.5000 0.5078; neighbours 3 Lu at 2.59 Å, 1 Nd at 3.29 Å
S ×4 at 0.3647 0.5000 0.5475; neighbours 3 Lu at 2.68–2.73 Å, 2 Nd at 2.94 Å
S ×4 at 0.4071 0.0000 0.7882; neighbours 3 Lu at 2.66–2.70 Å, 2 Nd at 2.99 Å
S ×4 at 0.0468 0.5000 0.9701; neighbours 3 Lu at 2.67–2.68 Å, 2 Nd at 2.97 Å
S ×4 at 0.1496 0.5000 0.9067; neighbours 2 Lu at 2.81 Å, 3 Nd at 2.86–2.91 Å
S ×4 at 0.3311 0.5000 0.8490; neighbours 3 Lu at 2.59–2.70 Å, 1 Nd at 2.87 Å
S ×4 at 0.4920 0.5000 0.7592; neighbours 4 Lu at 2.65–2.70 Å
S ×4 at 0.2451 0.5000 0.8799; neighbours 4 Lu at 2.60–2.80 Å
Volume 826.5 Å³ per formula unit, formation energy -2.394 eV/atom

---

NdLuSe3
Space group Cmcm (No. 63), 20 atoms in the conventional cell
Cell: a = 3.981 Å, b = 12.967 Å, c = 9.815 Å
Nd ×4 at 0.5000 0.2485 0.2500; neighbours 8 Se at 2.89–3.35 Å
Lu ×4 at 0.0000 0.0000 0.5000; neighbours 6 Se at 2.70–2.80 Å
Se ×4 at 0.5000 0.4125 0.7500; neighbours 2 Lu at 2.70 Å, 2 Nd at 2.89 Å
Se ×8 at 0.0000 0.3556 0.0623; neighbours 2 Lu at 2.80 Å, 3 Nd at 3.05–3.35 Å
Volume 126.7 Å³ per formula unit, formation energy -2.173 eV/atom

---

NdLuTl2
Space group Fm-3m (No. 225), 16 atoms in the conventional cell
Cell: a = 7.521 Å
Nd ×4 at 0.5000 0.5000 0.5000; neighbours 8 Tl at 3.26 Å, 6 Lu at 3.76 Å
Lu ×4 at 0.0000 0.5000 0.5000; neighbours 8 Tl at 3.26 Å, 6 Nd at 3.76 Å
Tl ×8 at 0.2500 0.2500 0.7500; neighbours 4 Lu at 3.26 Å, 4 Nd at 3.26 Å
Volume 106.4 Å³ per formula unit, formation energy -0.511 eV/atom
Same arrangement of atoms: DyTmHg2, PrSmZn2, Be2CoNi, HoErCu2

---

LuNi
Space group Pnma (No. 62), 8 atoms in the conventional cell
Cell: a = 6.832 Å, b = 4.092 Å, c = 5.332 Å
Lu ×4 at 0.6797 0.2500 0.8661; neighbours 7 Ni at 2.81–2.87 Å, 10 Lu at 3.50–4.09 Å
Ni ×4 at 0.5359 0.2500 0.3712; neighbours 2 Ni at 2.51 Å, 7 Lu at 2.81–2.87 Å
Volume 37.3 Å³ per formula unit, formation energy -0.466 eV/atom

---

Lu2Ni17
Space group P6_3/mmc (No. 194), 38 atoms in the conventional cell
Cell: a = 8.196 Å, c = 7.961 Å
Lu ×2 at 0.0000 0.0000 0.7500; neighbours 18 Ni at 2.87–3.19 Å, 2 Lu at 3.98 Å
Lu ×2 at 0.6667 0.3333 0.2500; neighbours 20 Ni at 2.80–3.09 Å
Ni ×4 at 0.6667 0.3333 0.8984; neighbours 13 Ni at 2.36–2.69 Å, 1 Lu at 2.80 Å
Ni ×6 at 0.5000 0.0000 0.0000; neighbours 10 Ni at 2.36–2.50 Å, 2 Lu at 3.09 Å
Ni ×12 at 0.3692 0.0416 0.7500; neighbours 10 Ni at 2.34–2.69 Å, 2 Lu at 2.87–2.94 Å
Ni ×12 at 0.8347 0.6694 0.0223; neighbours 9 Ni at 2.37–2.58 Å, 3 Lu at 2.97–3.19 Å
Volume 231.5 Å³ per formula unit, formation energy -0.189 eV/atom
Same arrangement of atoms: Nd2Zn17, Tb2Zn17, Pu2Ni17, Mg17Ce2

---

NiLuO3
Space group Pnma (No. 62), 20 atoms in the conventional cell
Cell: a = 5.569 Å, b = 7.203 Å, c = 5.072 Å
Lu ×4 at 0.0849 0.2500 0.5232; neighbours 9 O at 2.19–3.06 Å
Ni ×4 at 0.0000 0.0000 0.0000; neighbours 6 O at 1.90–2.04 Å
O ×4 at 0.4646 0.2500 0.3872; neighbours 2 Ni at 1.90 Å, 3 Lu at 2.19–3.06 Å
O ×8 at 0.3145 0.0533 0.8073; neighbours 2 Ni at 1.91–2.04 Å, 3 Lu at 2.24–2.51 Å
Volume 50.9 Å³ per formula unit, formation energy -2.524 eV/atom

---

Lu2OsNi
Space group Fm-3m (No. 225), 16 atoms in the conventional cell
Cell: a = 6.604 Å
Lu ×8 at 0.2500 0.7500 0.2500; neighbours 4 Ni at 2.86 Å, 4 Os at 2.86 Å, 18 Lu at 3.30–4.67 Å
Ni ×4 at 0.0000 0.5000 0.5000; neighbours 8 Lu at 2.86 Å, 6 Os at 3.30 Å
Os ×4 at 0.5000 0.5000 0.5000; neighbours 8 Lu at 2.86 Å, 6 Ni at 3.30 Å
Volume 72.0 Å³ per formula unit, formation energy -0.365 eV/atom